Mixtures of solids and their lowest-energy products at 0 K (calculated)

FeBr2 + CaBr2: no products of lower energy found
2 Lu2Te3 + 15 Pt -> 4 LuPt3 + 3 PtTe2   -4.65 ± 1 eV

---

MgSe + TiSe2: no products of lower energy found
CuBr2 + WBr4: no products of lower energy found
4 EuCl3 + Pa = 4 EuCl2 + PaCl4   -158 ± 8 kcal/mol
AgBr + IrBr3: no products of lower energy found
5 ReSe2 + 6 Np = 5 Re + 2 Np3Se5   -489 ± 19 kcal/mol
B2S3 + 3 Mn = 2 B + 3 MnS   -91 ± 6 kcal/mol
Ag2Te + Eu = 2 Ag + EuTe   -84 ± 4 kcal/mol
MgBr2 + CrBr3: no products of lower energy found

---

NdCl3 + AuCl3: no products of lower energy found
GeF4 + NbF5: no products of lower energy found

---

4 Ta3N5 + 30 Mn -> Mn2N + 7 Mn4N + 12 TaN   −4.88 ± 3 eV
USe3 + Dy2Se3: no products of lower energy found

---

2 Bi2O3 + 3 Ti → 4 Bi + 3 TiO2   −407 ± 6 kcal/mol
TlF3 + 3 Rb → Tl + 3 RbF   −224 ± 3 kcal/mol

---

La2Te3 + Tb = 2 LaTe + TbTe   -105 ± 20 kJ/mol
Sm2Se3 + Y = SmSe + SmYSe2   -221 ± 20 kJ/mol
Nd2Se3 + Sn: no products of lower energy found
TlF3 + InF3: no products of lower energy found
MoCl6 + SbCl5: no products of lower energy found
3 CuS + 2 Nd = 3 Cu + Nd2S3   -1005 ± 30 kJ/mol
3 SmF3 + Sc = ScF3 + 3 SmF2   -117 ± 20 kJ/mol
Bi2Se3 + Os: no products of lower energy found
TcI4 + 2 Ba = Tc + 2 BaI2   -1162 ± 13 kJ/mol
2 WO3 + 3 Th = 2 W + 3 ThO2   -2001 ± 20 kJ/mol